## Crystal structures (calculated, ±0.05 eV per atom)

ZnCu3Fe4O12
Space group R3 (No. 146), 60 atoms in the conventional cell
Cell: a = 10.273 Å, c = 6.372 Å
Zn ×3 at 0.6667 0.3333 0.2359
Fe ×9 at 0.5015 0.0062 0.5065
Fe ×3 at 0.6667 0.3333 0.8070
Cu ×9 at 0.9919 0.4948 0.0069
O ×9 at 0.8336 0.4942 0.6663
O ×9 at 0.5054 0.1878 0.0136
O ×9 at 0.9550 0.7492 0.9117
O ×9 at 0.5566 0.6173 0.7696
Volume 194.1 Å³ per formula unit, formation energy -23.30 eV per formula unit

ZnCuFe4O8
Space group Cm (No. 8), 28 atoms in the conventional cell
Cell: a = 10.337 Å, b = 5.886 Å, c = 5.832 Å, β = 124.21 °
Zn ×2 at 0.0068 0.0000 0.0062
Fe ×4 at 0.3734 0.2536 0.3735
Fe ×2 at 0.1258 0.5000 0.3711
Fe ×2 at 0.2431 0.0000 0.7431
Cu ×2 at 0.1272 0.5000 0.8766
O ×2 at 0.3617 0.5000 0.5998
O ×4 at 0.1398 0.7279 0.1368
O ×2 at 0.3862 0.5000 0.1659
O ×2 at 0.3836 0.0000 0.1414
O ×4 at 0.1143 0.2657 0.6168
O ×2 at 0.3604 0.0000 0.5917
Volume 146.7 Å³ per formula unit, formation energy -22.25 eV per formula unit

ZnCu2Fe2O8
Space group P2_1/c (No. 14), 52 atoms in the conventional cell
Cell: a = 6.261 Å, b = 8.322 Å, c = 11.699 Å, β = 92.11 °
Zn ×4 at 0.1212 0.1525 0.0384
Fe ×4 at 0.0978 0.4649 0.8429
Fe ×4 at 0.6027 0.0913 0.1295
Cu ×4 at 0.7336 0.2083 0.8833
Cu ×4 at 0.3836 0.0639 0.6397
O ×4 at 0.0149 0.2149 0.3991
O ×4 at 0.6735 0.0156 0.5900
O ×4 at 0.1908 0.5820 0.4877
O ×4 at 0.0799 0.1095 0.6296
O ×4 at 0.5211 0.8860 0.1519
O ×4 at 0.3277 0.8700 0.7170
O ×4 at 0.8718 0.5433 0.2940
O ×4 at 0.4063 0.2650 0.5747
Volume 152.3 Å³ per formula unit, formation energy -12.25 eV per formula unit

FePd2Cu
Space group I4/mmm (No. 139), 8 atoms in the conventional cell
Cell: a = 3.950 Å, c = 6.842 Å
Fe ×2 at 0.0000 0.0000 0.0000
Cu ×2 at 0.5000 0.5000 0.0000
Pd ×4 at 0.0000 0.5000 0.2500
Volume 53.4 Å³ per formula unit, formation energy -0.70 eV per formula unit